Crystal structures (computed, ±0.05 eV per atom)

Ca2Si
Space group Pnma (No. 62), 12 atoms in the conventional cell
Cell: a = 7.638 Å, b = 4.788 Å, c = 8.991 Å
Ca ×4; neighbours 4 Si at 2.98–3.06 Å, 8 Ca at 3.54–3.71 Å
Ca ×4; neighbours 5 Si at 3.11–3.54 Å, 10 Ca at 3.54–4.04 Å
Si ×4; neighbours 9 Ca at 2.98–3.54 Å
Volume 82.2 Å³ per formula unit, formation energy -1.43 eV per formula unit

---

YZn
Space group Pm-3m (No. 221), 2 atoms in the conventional cell
Cell: a = 3.562 Å
Y ×1; neighbours 8 Zn at 3.08 Å, 6 Y at 3.56 Å
Zn ×1; neighbours 8 Y at 3.08 Å
Volume 45.2 Å³ per formula unit, formation energy -0.73 eV per formula unit